Relaxed crystal structure (computed, machine-learned potential, ±0.03 eV per atom)

### Cr2FeNO8
Space group P2_1/c (No. 14), 48 atoms in the conventional cell
Cell: a = 5.338 Å, b = 8.692 Å, c = 14.243 Å, β = 90.87 °
Cr ×4 at 0.1827 0.2699 0.8250; neighbours 4 O at 1.58–1.71 Å
Cr ×4 at 0.2708 0.8381 0.9344; neighbours 4 O at 1.57–1.74 Å
Fe ×4 at 0.7079 0.0358 0.8357; neighbours 6 O at 1.80–2.12 Å
N ×4 at 0.7016 0.5024 0.8996
O ×4 at 0.1949 0.6642 0.9233; neighbours 1 Cr at 1.57 Å
O ×4 at 0.7882 0.7843 0.5649; neighbours 1 Cr at 1.58 Å
O ×4 at 0.6573 0.1234 0.9519; neighbours 1 Cr at 1.69 Å, 1 Fe at 1.84 Å
O ×4 at 0.7814 0.9490 0.7220; neighbours 1 Cr at 1.71 Å, 1 Fe at 1.84 Å
O ×4 at 0.3943 0.1493 0.7866; neighbours 1 Cr at 1.64 Å, 1 Fe at 2.06 Å
O ×4 at 0.8904 0.2961 0.2966; neighbours 1 Cr at 1.71 Å, 1 Fe at 1.85 Å
O ×4 at 0.4641 0.3649 0.6338; neighbours 1 Cr at 1.74 Å, 1 Fe at 1.80 Å
O ×4 at 0.9548 0.0516 0.1038; neighbours 1 Cr at 1.63 Å, 1 Fe at 2.12 Å
Volume 165.2 Å³ per formula unit, formation energy -10.56 eV per formula unit